# Crystal structure (calculated, machine-learned potential, ±0.03 eV/atom)

Ba6MgIr6O18
Space group P-1 (No. 2), 31 atoms in the conventional cell
Cell: a = 5.704 Å, b = 5.746 Å, c = 14.575 Å, α = 90.01 °, β = 92.06 °, γ = 118.55 °
Ba ×2 at 0.0200 0.0147 0.7441; neighbours 12 O at 2.68–3.63 Å
Ba ×2 at 0.4090 0.7218 0.8735; neighbours 10 O at 2.56–3.46 Å
Ba ×2 at 0.3472 0.6744 0.5883; neighbours 12 O at 2.61–3.25 Å
Mg ×1 at 0.0000 0.5000 0.0000; neighbours 4 O at 1.90–1.96 Å
Ir ×1 at 0.0000 0.0000 0.0000; neighbours 6 O at 2.04–2.09 Å
Ir ×1 at 0.0000 0.0000 0.5000; neighbours 6 O at 1.96–2.03 Å
Ir ×2 at 0.3493 0.6656 0.1600; neighbours 6 O at 2.04–2.16 Å
Ir ×2 at 0.3166 0.6568 0.3493; neighbours 6 O at 1.99–2.06 Å
O ×2 at 0.1371 0.8271 0.4174; neighbours 2 Ir at 1.96–2.01 Å, 4 Ba at 2.79–3.03 Å
O ×2 at 0.1045 0.3099 0.0907; neighbours 1 Mg at 1.96 Å, 2 Ir at 2.05–2.08 Å, 3 Ba at 2.90–2.94 Å
O ×2 at 0.7104 0.7697 0.0878; neighbours 2 Ir at 2.04–2.16 Å, 4 Ba at 2.64–3.46 Å
O ×2 at 0.6302 0.7781 0.4427; neighbours 2 Ir at 2.02–2.04 Å, 4 Ba at 2.61–3.31 Å
O ×2 at 0.0938 0.2919 0.4070; neighbours 2 Ir at 2.03–2.06 Å, 4 Ba at 2.62–3.25 Å
O ×2 at 0.2361 0.8387 0.0519; neighbours 1 Mg at 1.90 Å, 2 Ir at 2.09–2.11 Å, 3 Ba at 2.57–3.63 Å
O ×2 at 0.9634 0.4648 0.7543; neighbours 2 Ir at 2.02–2.05 Å, 4 Ba at 2.76–3.16 Å
O ×2 at 0.5306 0.4999 0.7370; neighbours 2 Ir at 1.99–2.04 Å, 4 Ba at 2.65–2.94 Å
O ×2 at 0.5061 0.0390 0.7393; neighbours 2 Ir at 2.04–2.07 Å, 4 Ba at 2.56–3.00 Å
Volume 419.2 Å³ per formula unit, formation energy -1.762 eV/atom